Lowest-energy products of mixtures of solids, 0 K (calculated)

WBr4 + BBr3: no products of lower energy found

P2S5 + 3 Eu2S3 = 4 EuS2 + 2 EuPS3
Formation energies (kcal/mol): P2S5 -32; Eu2S3 -232; EuS2 -119; EuPS3 -153.
ΔE = 4×(-119) + 2×(-153) − 1×(-32) − 3×(-232) = -54 ± 12 kcal/mol

3 NiBr2 + 2 Sc = 3 Ni + 2 ScBr3
Formation energies (kcal/mol): NiBr2 -49.2; Sc 0.0; Ni 0.0; ScBr3 -169.9.
ΔE = 3×(0.0) + 2×(-169.9) − 3×(-49.2) − 2×(0.0) ≈ -192 ± 5 kcal/mol

* * *

ZrI4 + TlI3: no products of lower energy found
2 GeF2 + TcF4 -> Tc + 2 GeF4   -2.47 ± 0.2 eV
18 CuSe + 12 In -> 2 Cu + Cu7In3 + 9 CuInSe2   -14.57 ± 1.5 eV

* * *

MgTe + 2 Na = Mg + Na2Te   -27 ± 4 kcal/mol
LuCl3 + Mo: no products of lower energy found
RbF + Xe: no products of lower energy found
Sr3N2 + 2 La = 3 Sr + 2 LaN   -62 ± 14 kcal/mol

* * *

TaBr5 + FeBr2: no products of lower energy found
15 PbO2 + 12 V = 9 Pb + 2 Pb2V5O12 + 2 PbVO3   -6202 ± 80 kJ/mol
LaN + Ce = La + CeN   -36 ± 20 kJ/mol
HgTe + Pr2Te3 = Hg + 2 PrTe2   -3 ± 30 kJ/mol